# Relaxed crystal structure (computed, ±0.03 eV/atom)

KPtN2O5
Space group P2_1/c (No. 14), 36 atoms in the conventional cell
Cell: a = 5.160 Å, b = 15.408 Å, c = 7.918 Å, β = 120.92 °
K ×4 at 0.5852 0.6608 0.5421
Pt ×4 at 0.8756 0.9732 0.6249
N ×4 at 0.2337 0.5367 0.6971
N ×4 at 0.7816 0.8555 0.6896
O ×4 at 0.9874 0.8011 0.7520
O ×4 at 0.9665 0.5760 0.9326
O ×4 at 0.6431 0.9995 0.8817
O ×4 at 0.5307 0.8351 0.6604
O ×4 at 0.1848 0.6156 0.6734
Volume 135.0 Å³ per formula unit, formation energy −0.516 eV/atom